# LiCu3C3O9 polymorphs (calculated, machine-learned potential, ±2 kcal/mol)

a) P1, 169.3 Å³ per formula unit, energy above the lowest 0.0 kcal/mol; a = 6.109 Å, b = 7.960 Å, c = 8.106 Å, α = 61.4 °, β = 78.2 °, γ = 85.8 °
   Li: 4 to 5 O at 1.86–2.13 Å
   Cu: 2 to 5 O at 1.86–2.21 Å
   C: 3 O at 1.22–1.36 Å
   O: 1 C at 1.22–1.36 Å, 0 to 1 Li at 1.86–2.13 Å, 0 to 2 Cu at 1.86–2.21 Å

b) P1, 178.7 Å³ per formula unit, energy above the lowest 6.5 kcal/mol; a = 3.283 Å, b = 13.486 Å, c = 13.798 Å, α = 61.9 °, β = 84.3 °, γ = 88.1 °
   Li: 5 O at 1.92–2.29 Å
   Cu: 2 to 5 O at 1.85–2.47 Å
   C: 3 O at 1.25–1.33 Å
   O: 1 C at 1.25–1.33 Å, 1 to 2 Cu at 1.85–2.47 Å, 0 to 2 Li at 1.92–2.29 Å

c) P1, 172.7 Å³ per formula unit, energy above the lowest 5.5 kcal/mol; a = 3.249 Å, b = 13.335 Å, c = 13.687 Å, α = 118.3 °, β = 96.2 °, γ = 90.2 °
   Li: 4 to 5 O at 1.88–2.38 Å
   Cu: 3 to 5 O at 1.87–2.47 Å
   C: 3 O at 1.23–1.33 Å
   O: 1 C at 1.23–1.33 Å, 0 to 2 Cu at 1.87–2.47 Å, 0 to 2 Li at 1.88–2.38 Å

d) P1, 178.0 Å³ per formula unit, energy above the lowest 8.4 kcal/mol; a = 6.541 Å, b = 7.951 Å, c = 8.042 Å, α = 60.5 °, β = 78.0 °, γ = 83.7 °
   Li: 4 to 5 O at 1.87–2.26 Å
   Cu: 2 to 5 O at 1.86–2.25 Å
   C: 3 O at 1.24–1.34 Å
   O: 1 C at 1.24–1.34 Å, 0 to 1 Li at 1.87–2.26 Å, 0 to 2 Cu at 1.86–2.25 Å

* * *

# LiCu3F10 polymorphs

a) Cc, 179.2 Å³ per formula unit, relative energy 2.7 kcal/mol; a = 8.283 Å, b = 13.550 Å, c = 13.361 Å, β = 107.1 °
   Li: 5 to 6 F at 1.88–2.37 Å
   Cu: 4 to 6 F at 1.71–2.23 Å
   F: 1 to 2 Cu at 1.71–2.23 Å, 0 to 2 Li at 1.88–2.37 Å

b) P2_1/m, 175.0 Å³ per formula unit, relative energy 0.0 kcal/mol; a = 6.154 Å, b = 7.146 Å, c = 8.022 Å, β = 97.2 °
   Li: 4 F at 1.82–2.20 Å
   Cu: 6 F at 1.81–1.91 Å
   F: 1 to 2 Cu at 1.81–1.91 Å, 0 to 1 Li at 1.82–2.20 Å

c) Pc, 185.1 Å³ per formula unit, relative energy 17.8 kcal/mol; a = 3.726 Å, b = 7.433 Å, c = 13.429 Å, β = 95.4 °
   Li: 5 F at 1.93–2.35 Å
   Cu: 5 to 6 F at 1.74–2.27 Å
   F: 1 to 2 Cu at 1.74–2.27 Å, 0 to 2 Li at 1.93–2.35 Å